# Crystal structures (calculated, machine-learned potential, ±0.07 eV per atom)

### UV5P3
Space group P2_1/m (No. 11), 18 atoms in the conventional cell
Cell: a = 7.466 Å, b = 3.380 Å, c = 10.187 Å, β = 100.47 °
U ×2 at 0.6927 0.7500 0.2779; neighbours 6 P at 2.81–2.85 Å, 12 V at 3.10–3.78 Å, 2 U at 3.38 Å
V ×2 at 0.9674 0.7500 0.5905; neighbours 4 P at 2.39–2.48 Å, 7 V at 2.61–3.38 Å, 3 U at 3.14–3.46 Å
V ×2 at 0.5779 0.7500 0.5932; neighbours 4 P at 2.39–2.48 Å, 7 V at 2.65–3.38 Å, 3 U at 3.10–3.47 Å
V ×2 at 0.8779 0.7500 0.0011; neighbours 4 P at 2.41–2.46 Å, 11 V at 2.49–3.77 Å, 1 U at 3.36 Å
V ×2 at 0.3699 0.7500 0.9890; neighbours 4 P at 2.44–2.53 Å, 9 V at 2.52–3.77 Å, 3 U at 3.16–3.45 Å
V ×2 at 0.1844 0.7500 0.2322; neighbours 5 P at 2.52–2.62 Å, 10 V at 2.83–3.38 Å, 2 U at 3.74–3.78 Å
P ×2 at 0.2494 0.7500 0.4932; neighbours 7 V at 2.39–2.62 Å, 2 U at 2.85 Å
P ×2 at 0.0681 0.7500 0.8281; neighbours 7 V at 2.40–2.53 Å, 2 U at 2.81 Å
P ×2 at 0.5973 0.7500 0.8352; neighbours 7 V at 2.44–2.53 Å, 2 U at 2.82 Å
Volume 126.4 Å³ per formula unit, formation energy -8.12 eV per formula unit

---

### VP4
Space group C2/c (No. 15), 20 atoms in the conventional cell
Cell: a = 5.264 Å, b = 10.924 Å, c = 5.827 Å, β = 110.72 °
V ×4 at 0.5000 0.4383 0.2500; neighbours 6 P at 2.35–2.42 Å, 2 V at 3.21 Å
P ×8 at 0.7759 0.2773 0.1891; neighbours 3 P at 2.20–2.23 Å, 1 V at 2.39 Å
P ×8 at 0.2765 0.0910 0.1768; neighbours 2 P at 2.20–2.23 Å, 2 V at 2.35–2.42 Å
Volume 78.3 Å³ per formula unit, formation energy -2.03 eV per formula unit

---

### V5P3
Space group P6_3/mcm (No. 193), 16 atoms in the conventional cell
Cell: a = 6.922 Å, c = 4.827 Å
V ×4 at 0.3333 0.6667 0.5000; neighbours 8 V at 2.41–2.89 Å, 6 P at 2.46 Å
V ×6 at 0.7463 0.0000 0.2500; neighbours 5 P at 2.36–2.58 Å, 10 V at 2.89–3.04 Å
P ×6 at 0.3872 0.0000 0.2500; neighbours 9 V at 2.36–2.58 Å
Volume 100.1 Å³ per formula unit, formation energy -6.52 eV per formula unit
Same arrangement of atoms: Ti5Ga3, Nd5Pb3, Tb5Tl3, Zr5Sb3

# Crystal structures (±0.05 eV per atom)

V2P
Space group Pnma (No. 62), 12 atoms in the conventional cell
Cell: a = 6.182 Å, b = 3.260 Å, c = 7.540 Å
V ×4 at 0.5396 0.2500 0.3337
V ×4 at 0.8614 0.7500 0.4407
P ×4 at 0.2474 0.7500 0.3580
Volume 38.0 Å³ per formula unit, formation energy -2.49 eV per formula unit

ZrVP
Space group Pnma (No. 62), 12 atoms in the conventional cell
Cell: a = 6.577 Å, b = 3.511 Å, c = 7.881 Å
Zr ×4 at 0.5397 0.7500 0.3308
V ×4 at 0.8698 0.2500 0.4425
P ×4 at 0.2612 0.7500 0.8628
Volume 45.5 Å³ per formula unit, formation energy -3.63 eV per formula unit

WP
Space group Pnma (No. 62), 8 atoms in the conventional cell
Cell: a = 5.707 Å, b = 3.237 Å, c = 6.236 Å
P ×4 at 0.3161 0.7500 0.5654
W ×4 at 0.9875 0.7500 0.3114
Volume 28.8 Å³ per formula unit, formation energy -0.80 eV per formula unit

WP2
Space group C2/m (No. 12), 12 atoms in the conventional cell
Cell: a = 8.490 Å, b = 3.162 Å, c = 7.455 Å, β = 119.40 °
P ×4 at 0.1370 0.0000 0.5245
P ×4 at 0.4002 0.0000 0.1020
W ×4 at 0.3420 0.5000 0.7935
Volume 43.6 Å³ per formula unit, formation energy -1.16 eV per formula unit

YP
Space group Pm-3m (No. 221), 2 atoms in the conventional cell
Cell: a = 3.450 Å
Y ×1 at 0.0000 0.0000 0.0000
P ×1 at 0.5000 0.5000 0.5000
Volume 41.0 Å³ per formula unit, formation energy -2.47 eV per formula unit
Same arrangement of atoms: LiBe, YbAg, NdAu, ScHg

Y3P
Space group I4/mmm (No. 139), 8 atoms in the conventional cell
Cell: a = 4.374 Å, c = 10.363 Å
Y ×4 at 0.5000 0.0000 0.7500
Y ×2 at 0.5000 0.5000 0.0000
P ×2 at 0.5000 0.5000 0.5000
Volume 99.1 Å³ per formula unit, formation energy -1.35 eV per formula unit
Same arrangement of atoms: Sc3P

YP
Space group Fm-3m (No. 225), 8 atoms in the conventional cell
Cell: a = 5.641 Å
Y ×4 at 0.5000 0.5000 0.0000
P ×4 at 0.5000 0.0000 0.0000
Volume 44.9 Å³ per formula unit, formation energy -3.70 eV per formula unit
Same arrangement of atoms: DyBi, TaC, LuTe, KB

YP5
Space group P2_1/m (No. 11), 12 atoms in the conventional cell
Cell: a = 4.897 Å, b = 9.365 Å, c = 5.325 Å, β = 102.25 °
Y ×2 at 0.5065 0.7500 0.3484
P ×2 at 0.7767 0.7500 0.8938
P ×4 at 0.1176 0.5920 0.9567
P ×4 at 0.2155 0.5294 0.5953
Volume 119.3 Å³ per formula unit, formation energy -3.90 eV per formula unit